Relaxed crystal structures (calculated, from a machine-learned potential, ±0.03 eV per atom)

### NdMn2O5
Space group Pbam (No. 55), 32 atoms in the conventional cell
Cell: a = 7.453 Å, b = 8.599 Å, c = 5.686 Å
Nd ×4 at 0.8577 0.1730 0.5000; neighbours 8 O at 2.37–2.51 Å
Mn ×4 at 0.5901 0.3516 0.0000; neighbours 5 O at 1.90–2.05 Å
Mn ×4 at 0.0000 0.5000 0.7574; neighbours 6 O at 1.87–1.93 Å, 1 Mn at 2.76 Å
O ×8 at 0.4020 0.7938 0.7482; neighbours 2 Mn at 1.90–1.92 Å, 2 Nd at 2.41–2.51 Å
O ×4 at 0.8475 0.4367 0.0000; neighbours 3 Mn at 1.87–2.05 Å
O ×4 at 0.5000 0.5000 0.7757; neighbours 2 Mn at 1.92 Å, 2 Nd at 2.41 Å
O ×4 at 0.6584 0.9481 0.5000; neighbours 2 Mn at 1.93 Å, 2 Nd at 2.37–2.44 Å
Volume 91.1 Å³ per formula unit, formation energy -21.15 eV per formula unit

### BaPb2BrF5
Space group P4/nmm (No. 129), 18 atoms in the conventional cell, origin choice 2
Cell: a = 5.893 Å, c = 9.585 Å
Ba ×2 at 0.7500 0.2500 0.0000; neighbours 12 F at 2.76–2.97 Å
Pb ×2 at 0.2500 0.2500 0.3238; neighbours 4 F at 2.35 Å, 4 Br at 3.40 Å
Pb ×2 at 0.7500 0.7500 0.2778; neighbours 5 F at 2.28–2.37 Å, 4 Br at 3.64 Å
Br ×2 at 0.7500 0.2500 0.5000; neighbours 8 Pb at 3.40–3.64 Å
F ×2 at 0.2500 0.2500 0.9602; neighbours 1 Pb at 2.28 Å, 4 Ba at 2.97 Å
F ×8 at 0.5157 0.9843 0.8117; neighbours 2 Pb at 2.35–2.37 Å, 2 Ba at 2.76 Å
Volume 166.5 Å³ per formula unit, formation energy -24.78 eV per formula unit

### MgMo3Te2Se2S2
Space group Cm (No. 8), 20 atoms in the conventional cell
Cell: a = 5.747 Å, b = 3.318 Å, c = 33.247 Å, β = 94.06 °
Mg ×2 at 0.7750 0.5000 0.7712; neighbours 1 S at 2.64 Å, 1 Se at 2.82 Å
Te ×2 at 0.8256 0.0000 0.4880; neighbours 3 Mo at 2.68 Å
Te ×2 at 0.7792 0.0000 0.3748; neighbours 3 Mo at 2.68 Å
Mo ×2 at 0.1605 0.5000 0.8963; neighbours 6 S at 2.43 Å
Mo ×2 at 0.6357 0.5000 0.4313; neighbours 6 Te at 2.68 Å, 6 Mo at 3.32 Å
Mo ×2 at 0.8868 0.0000 0.6362; neighbours 6 Se at 2.53 Å
Se ×2 at 0.6996 0.5000 0.5864; neighbours 3 Mo at 2.53 Å
Se ×2 at 0.7405 0.5000 0.6861; neighbours 3 Mo at 2.53 Å, 1 Mg at 2.82 Å
S ×2 at 0.8457 0.5000 0.9415; neighbours 3 Mo at 2.43 Å
S ×2 at 0.8085 0.5000 0.8509; neighbours 3 Mo at 2.44 Å, 1 Mg at 2.64 Å
Volume 316.2 Å³ per formula unit, formation energy -5.38 eV per formula unit


Relaxed crystal structures (±5 kJ/mol per atom)

Ti2GeC
Space group P6_3/mmc (No. 194), 8 atoms in the conventional cell
Cell: a = 3.075 Å, c = 12.886 Å
Ti ×4 at 0.6667 0.3333 0.5897; neighbours 3 C at 2.12 Å, 3 Ge at 2.72 Å, 9 Ti at 2.91–3.07 Å
Ge ×2 at 0.6667 0.3333 0.2500; neighbours 6 Ti at 2.72 Å
C ×2 at 0.0000 0.0000 0.5000; neighbours 6 Ti at 2.12 Å
Volume 52.7 Å³ per formula unit, formation energy -332 kJ/mol

CsMg14Co
Space group P-6m2 (No. 187), 16 atoms in the conventional cell
Cell: a = 6.450 Å, c = 10.659 Å
Cs ×1 at 0.6667 0.3333 0.5000; neighbours 18 Mg at 3.23–4.51 Å
Mg ×3 at 0.6530 0.8265 0.0000; neighbours 10 Mg at 2.99–3.36 Å, 2 Co at 3.23 Å
Mg ×3 at 0.6756 0.8378 0.5000; neighbours 6 Mg at 3.14–3.31 Å, 2 Cs at 3.23 Å
Mg ×6 at 0.8303 0.1697 0.2152; neighbours 1 Co at 2.93 Å, 8 Mg at 2.99–3.28 Å, 1 Cs at 3.54 Å
Mg ×2 at 0.3333 0.6667 0.2607; neighbours 12 Mg at 3.19–3.30 Å, 3 Cs at 4.51 Å
Co ×1 at 0.6667 0.3333 0.0000; neighbours 12 Mg at 2.93–3.23 Å
Volume 384.1 Å³ per formula unit, formation energy 373 kJ/mol